Relaxed crystal structures (calculated, ±0.05 eV/atom)

MgPrSn
Space group I4/mmm (No. 139), 12 atoms in the conventional cell
Cell: a = 4.464 Å, c = 16.136 Å
Pr ×4 at 0.0000 0.0000 0.6652; neighbours 5 Sn at 3.20–3.27 Å, 4 Mg at 3.48 Å, 8 Pr at 4.18–4.46 Å
Mg ×4 at 0.0000 0.5000 0.5000; neighbours 4 Sn at 3.08 Å, 4 Mg at 3.16 Å, 4 Pr at 3.48 Å
Sn ×4 at 0.0000 0.0000 0.8680; neighbours 4 Mg at 3.08 Å, 5 Pr at 3.20–3.27 Å
Volume 80.4 Å³ per formula unit, formation energy -0.720 eV/atom

MgPrSn
Space group Pnma (No. 62), 12 atoms in the conventional cell
Cell: a = 7.661 Å, b = 4.592 Å, c = 8.994 Å
Pr ×4 at 0.0196 0.7500 0.3171; neighbours 5 Sn at 3.26–3.35 Å, 6 Mg at 3.48–3.61 Å, 6 Pr at 4.02–4.59 Å
Mg ×4 at 0.1551 0.7500 0.9326; neighbours 4 Sn at 2.87–3.01 Å, 6 Pr at 3.48–3.61 Å, 2 Mg at 3.52 Å
Sn ×4 at 0.2713 0.7500 0.6128; neighbours 4 Mg at 2.87–3.01 Å, 5 Pr at 3.26–3.35 Å
Volume 79.1 Å³ per formula unit, formation energy -0.705 eV/atom